# Mixtures of solids and their lowest-energy products at 0 K (calculated)

Bi2O3 + Tl: no products of lower energy found
RbBr + Ho: no products of lower energy found
Yb2S3 + Th -> ThS + 2 YbS   -78 ± 12 kcal/mol
Dy2S3 + 3 Eu -> 2 Dy + 3 EuS   -66 ± 6 kcal/mol

---

3 PdSe2 + 4 La = 3 Pd + 2 La2Se3
Formation energies (eV): PdSe2 −0.98; La 0.00; Pd 0.00; La2Se3 −11.52.
ΔE = 3×(0.00) + 2×(−11.52) − 3×(−0.98) − 4×(0.00) = −20.10 ± 0.5 eV

CaS + Ti: no products of lower energy found

As2Te3 + 2 Ru = Te + 2 RuAsTe
Formation energies (eV): As2Te3 −0.04; Ru 0.00; Te 0.00; RuAsTe −1.48.
ΔE = 1×(0.00) + 2×(−1.48) − 1×(−0.04) − 2×(0.00) = −2.92 ± 0.3 eV

Al2S3 + Pm2S3: no products of lower energy found

BI3 + BaI2: no products of lower energy found

3 CeF4 + Nd = 3 CeF3 + NdF3
Formation energies (eV): CeF4 −19.741; Nd 0.000; CeF3 −17.724; NdF3 −17.610.
ΔE = 3×(−17.724) + 1×(−17.610) − 3×(−19.741) − 1×(0.000) ≈ −11.56 ± 0.3 eV